## Relaxed crystal structure (calculated, ±0.03 eV per atom)

Li4Ni3V3W2O16
Space group Cm (No. 8), 56 atoms in the conventional cell
Cell: a = 10.073 Å, b = 5.876 Å, c = 9.548 Å, β = 90.19 °
Li ×2 at 0.6650 0.0000 0.0958; neighbours 4 O at 1.90–1.98 Å
Li ×2 at 0.0063 0.0000 0.0136; neighbours 4 O at 1.81–2.01 Å
Li ×2 at 0.9982 0.0000 0.5112; neighbours 4 O at 1.80–2.01 Å
Li ×2 at 0.3319 0.0000 0.5955; neighbours 4 O at 1.94–1.96 Å
V ×4 at 0.5937 0.2435 0.7802; neighbours 6 O at 1.92–2.18 Å, 1 V at 2.86 Å
V ×2 at 0.1755 0.0000 0.2730; neighbours 6 O at 1.81–2.20 Å
Ni ×2 at 0.8287 0.0000 0.7873; neighbours 6 O at 1.95–2.14 Å
Ni ×4 at 0.4104 0.2446 0.2879; neighbours 6 O at 1.97–2.13 Å
W ×2 at 0.6645 0.0000 0.5053; neighbours 6 O at 1.84–2.05 Å
W ×2 at 0.3441 0.0000 0.0077; neighbours 6 O at 1.84–2.07 Å
O ×4 at 0.5867 0.2410 0.4108; neighbours 1 W at 1.85 Å, 1 Li at 2.01 Å, 1 Ni at 2.13 Å, 1 V at 2.20 Å
O ×2 at 0.5205 0.0000 0.6487; neighbours 1 Li at 1.96 Å, 1 W at 2.00 Å, 2 V at 2.04 Å
O ×2 at 0.6587 0.0000 0.8968; neighbours 1 Li at 1.90 Å, 2 V at 1.93 Å, 1 Ni at 2.01 Å
O ×2 at 0.0031 0.0000 0.6995; neighbours 1 Li at 1.80 Å, 2 V at 1.92 Å, 1 Ni at 1.95 Å
O ×2 at 0.0075 0.0000 0.2029; neighbours 1 Li at 1.81 Å, 1 V at 1.82 Å, 2 Ni at 1.97 Å
O ×4 at 0.7385 0.2223 0.6508; neighbours 1 V at 1.92 Å, 1 Li at 1.96 Å, 1 W at 2.05 Å, 1 Ni at 2.05 Å
O ×2 at 0.1789 0.0000 0.9087; neighbours 1 W at 1.91 Å, 1 Li at 2.01 Å, 2 V at 2.12 Å
O ×2 at 0.8264 0.0000 0.4156; neighbours 1 W at 1.84 Å, 1 Li at 1.95 Å, 2 Ni at 2.11 Å
O ×4 at 0.2525 0.2156 0.1490; neighbours 1 V at 1.90 Å, 1 Li at 1.96 Å, 1 W at 2.07 Å, 1 Ni at 2.07 Å
O ×2 at 0.3138 0.0000 0.3937; neighbours 1 V at 1.81 Å, 1 Li at 1.94 Å, 2 Ni at 2.01 Å
O ×4 at 0.4184 0.2423 0.9139; neighbours 1 W at 1.84 Å, 1 Li at 1.99 Å, 1 Ni at 2.14 Å, 1 V at 2.18 Å
O ×2 at 0.4762 0.0000 0.1515; neighbours 1 W at 1.91 Å, 1 Li at 1.98 Å, 2 Ni at 2.05 Å
Volume 282.5 Å³ per formula unit, formation energy -60.61 eV per formula unit

## Relaxed crystal structures (±0.05 eV per atom)

Li4Ni3WO8
Space group R-3m (No. 166), 48 atoms in the conventional cell
Cell: a = 5.899 Å, c = 14.305 Å
Li ×3 at 0.3333 0.6667 0.1667
Li ×9 at 0.8333 0.6667 0.1667
Ni ×9 at 0.5000 0.0000 0.0000
W ×3 at 0.6667 0.3333 0.3333
O ×6 at 0.3333 0.6667 0.4072
O ×18 at 0.1539 0.3077 0.0784
Volume 143.7 Å³ per formula unit, formation energy -30.27 eV per formula unit

---

Li9Ni2YO8
Space group Pnma (No. 62), 80 atoms in the conventional cell
Cell: a = 15.910 Å, b = 6.374 Å, c = 7.629 Å
Li ×8 at 0.5680 0.4943 0.0444
Li ×4 at 0.6486 0.2500 0.8740
Li ×8 at 0.6288 0.4980 0.6378
Li ×4 at 0.6430 0.7500 0.8586
Li ×4 at 0.6961 0.2500 0.3382
Li ×8 at 0.7083 0.0038 0.0946
Y ×4 at 0.5201 0.7500 0.3232
Ni ×4 at 0.5308 0.2500 0.2882
Ni ×4 at 0.7011 0.7500 0.3466
O ×8 at 0.5343 0.5132 0.8128
O ×4 at 0.5949 0.2500 0.5047
O ×4 at 0.6306 0.2500 0.1197
O ×4 at 0.6305 0.7500 0.1260
O ×4 at 0.6152 0.7500 0.5243
O ×8 at 0.7226 0.0082 0.8180
Volume 193.4 Å³ per formula unit, formation energy -40.70 eV per formula unit

---

Li2Ni12P7
Space group P-6 (No. 174), 21 atoms in the conventional cell
Cell: a = 9.002 Å, c = 3.495 Å
Li ×1 at 0.0000 0.0000 0.0000
Li ×1 at 0.3333 0.6667 0.5000
Ni ×3 at 0.1015 0.3937 0.0000
Ni ×3 at 0.8251 0.6097 0.0000
Ni ×3 at 0.0495 0.7681 0.5000
Ni ×3 at 0.8874 0.4267 0.5000
P ×1 at 0.6667 0.3333 0.0000
P ×3 at 0.0850 0.6271 0.0000
P ×3 at 0.7890 0.7490 0.5000
Volume 245.3 Å³ per formula unit, formation energy -12.66 eV per formula unit

---

Li5Ni9P7
Space group P-6 (No. 174), 21 atoms in the conventional cell
Cell: a = 9.022 Å, c = 3.605 Å
Li ×3 at 0.2186 0.4511 0.0000
Li ×1 at 0.6667 0.3333 0.5000
Li ×1 at 0.0000 0.0000 0.0000
Ni ×3 at 0.0462 0.5481 0.5000
Ni ×3 at 0.9591 0.2377 0.5000
Ni ×3 at 0.8952 0.6201 0.0000
P ×3 at 0.9181 0.3799 0.0000
P ×1 at 0.3333 0.6667 0.5000
P ×3 at 0.2104 0.2438 0.5000
Volume 254.1 Å³ per formula unit, formation energy -13.65 eV per formula unit

---

LiNiP
Space group P4/nmm (No. 129), 6 atoms in the conventional cell, origin choice 2
Cell: a = 3.667 Å, c = 5.913 Å
Li ×2 at 0.2500 0.2500 0.3434
Ni ×2 at 0.2500 0.7500 0.0000
P ×2 at 0.2500 0.2500 0.7741
Volume 39.7 Å³ per formula unit, formation energy -1.83 eV per formula unit

---

LiNi2P2
Space group I4/mmm (No. 139), 10 atoms in the conventional cell
Cell: a = 3.746 Å, c = 9.180 Å
Li ×2 at 0.5000 0.5000 0.5000
Ni ×4 at 0.0000 0.5000 0.2500
P ×4 at 0.0000 0.0000 0.3831
Volume 64.4 Å³ per formula unit, formation energy -3.06 eV per formula unit

---

Li2NiP2S6
Space group C2 (No. 5), 22 atoms in the conventional cell
Cell: a = 5.940 Å, b = 10.295 Å, c = 6.801 Å, β = 103.85 °
Li ×2 at 0.0000 0.6827 0.5000
Li ×2 at 0.0000 0.5198 0.0000
Ni ×2 at 0.5000 0.8477 0.5000
P ×4 at 0.0438 0.0145 0.6646
S ×4 at 0.2446 0.8550 0.7456
S ×4 at 0.2730 0.0060 0.2743
S ×4 at 0.7161 0.6825 0.7457
Volume 201.9 Å³ per formula unit, formation energy -8.15 eV per formula unit

---

LiNiP2S6
Space group P1 (No. 1), 10 atoms in the conventional cell
Cell: a = 5.794 Å, b = 5.799 Å, c = 6.602 Å, α = 80.62 °, β = 73.85 °, γ = 61.23 °
Li ×1 at 0.3289 0.3315 0.0009
Ni ×1 at 0.6695 0.6704 0.0003
P ×1 at 0.0625 0.0019 0.8297
P ×1 at 0.9433 0.0040 0.1687
S ×1 at 0.0659 0.3470 0.7392
S ×1 at 0.4292 0.6754 0.7646
S ×1 at 0.8914 0.6722 0.2406
S ×1 at 0.5962 0.3478 0.2385
S ×1 at 0.2592 0.9757 0.2590
S ×1 at 0.7539 0.9741 0.7585
Volume 186.7 Å³ per formula unit, formation energy -5.06 eV per formula unit